## Relaxed crystal structures (computed, ±0.05 eV/atom)

Sr2CoN2
Space group I4/mmm (No. 139), 10 atoms in the conventional cell
Cell: a = 3.797 Å, c = 12.724 Å
Sr ×4 at 0.5000 0.5000 0.1521; neighbours 5 N at 2.64–2.69 Å
Co ×2 at 0.0000 0.0000 0.0000; neighbours 2 N at 1.79 Å
N ×4 at 0.0000 0.0000 0.1406; neighbours 1 Co at 1.79 Å, 5 Sr at 2.64–2.69 Å
Volume 91.7 Å³ per formula unit, formation energy -0.565 eV/atom
Same arrangement of atoms: Li2PdH2, Sr2RuN2, K2NiO2, Ba2CoN2

TmAuIn
Space group P-62m (No. 189), 9 atoms in the conventional cell
Cell: a = 7.599 Å, c = 3.864 Å
Tm ×3 at 0.4016 0.4016 0.5000; neighbours 5 Au at 3.02–3.05 Å, 6 In at 3.19–3.31 Å, 6 Tm at 3.86–4.01 Å
In ×3 at 0.7364 0.7364 0.0000; neighbours 4 Au at 2.78–2.83 Å, 6 Tm at 3.19–3.31 Å, 2 In at 3.47 Å
Au ×2 at 0.6667 0.3333 0.0000; neighbours 3 In at 2.83 Å, 6 Tm at 3.02 Å
Au ×1 at 0.0000 0.0000 0.5000; neighbours 6 In at 2.78 Å, 3 Tm at 3.05 Å
Volume 64.4 Å³ per formula unit, formation energy -0.832 eV/atom
Same arrangement of atoms: YNiIn, CeRhSn, CaPdPb, URuSn

Ce11O20
Space group P-1 (No. 2), 31 atoms in the conventional cell
Cell: a = 6.704 Å, b = 6.708 Å, c = 10.197 Å, α = 96.15 °, β = 90.11 °, γ = 99.74 °
Ce ×1 at 0.0000 0.0000 0.0000; neighbours 8 O at 2.35–2.67 Å
Ce ×2 at 0.1783 0.1027 0.3639; neighbours 8 O at 2.38–2.58 Å
Ce ×2 at 0.1195 0.5539 0.1727; neighbours 7 O at 2.27–2.38 Å
Ce ×2 at 0.2728 0.6405 0.5248; neighbours 7 O at 2.26–2.50 Å
Ce ×2 at 0.3579 0.1445 0.7238; neighbours 7 O at 2.26–2.40 Å
Ce ×2 at 0.4726 0.7353 0.9184; neighbours 7 O at 2.24–2.41 Å
O ×2 at 0.1419 0.6507 0.9588; neighbours 4 Ce at 2.24–2.67 Å
O ×2 at 0.0418 0.1714 0.7968; neighbours 4 Ce at 2.28–2.58 Å
O ×2 at 0.0399 0.4382 0.3703; neighbours 4 Ce at 2.27–2.57 Å
O ×2 at 0.1628 0.9417 0.5656; neighbours 4 Ce at 2.26–2.42 Å
O ×2 at 0.3491 0.0354 0.9280; neighbours 4 Ce at 2.26–2.43 Å
O ×2 at 0.2062 0.2344 0.1524; neighbours 4 Ce at 2.26–2.41 Å
O ×2 at 0.3143 0.7915 0.3329; neighbours 4 Ce at 2.26–2.41 Å
O ×2 at 0.3673 0.3367 0.5459; neighbours 4 Ce at 2.27–2.50 Å
O ×2 at 0.4533 0.8137 0.7037; neighbours 4 Ce at 2.28–2.55 Å
O ×2 at 0.4698 0.5907 0.1253; neighbours 4 Ce at 2.28–2.41 Å
Volume 449.3 Å³ per formula unit, formation energy -3.799 eV/atom

NbSeCl9
Space group P2_1/c (No. 14), 88 atoms in the conventional cell
Cell: a = 11.369 Å, b = 18.393 Å, c = 12.084 Å, β = 117.36 °
Nb ×4 at 0.4100 0.3414 0.8238; neighbours 6 Cl at 2.27–2.43 Å
Nb ×4 at 0.1671 0.5061 0.3348; neighbours 6 Cl at 2.29–2.47 Å
Se ×4 at 0.6063 0.3483 0.1995; neighbours 3 Cl at 2.13 Å
Se ×4 at 0.0574 0.3231 0.1333; neighbours 3 Cl at 2.14–2.16 Å
Cl ×4 at 0.7776 0.2890 0.3261; neighbours 1 Se at 2.14 Å
Cl ×4 at 0.7062 0.4404 0.1764; neighbours 1 Se at 2.13 Å
Cl ×4 at 0.5459 0.3925 0.3286; neighbours 1 Se at 2.13 Å
Cl ×4 at 0.9564 0.2287 0.1549; neighbours 1 Se at 2.16 Å
Cl ×4 at 0.1101 0.2777 0.9972; neighbours 1 Se at 2.16 Å
Cl ×4 at 0.8844 0.3801 0.0047; neighbours 1 Se at 2.14 Å
Cl ×4 at 0.5429 0.4376 0.8349; neighbours 1 Nb at 2.29 Å
Cl ×4 at 0.2965 0.2345 0.8382; neighbours 1 Nb at 2.40 Å
Cl ×4 at 0.3697 0.3935 0.9851; neighbours 1 Nb at 2.40 Å
Cl ×4 at 0.2187 0.3906 0.6764; neighbours 1 Nb at 2.27 Å
Cl ×4 at 0.4493 0.2845 0.6703; neighbours 1 Nb at 2.35 Å
Cl ×4 at 0.6041 0.2819 0.9843; neighbours 1 Nb at 2.43 Å
Cl ×4 at 0.2781 0.6090 0.3278; neighbours 1 Nb at 2.30 Å
Cl ×4 at 0.2026 0.4513 0.1672; neighbours 1 Nb at 2.46 Å
Cl ×4 at 0.0488 0.3931 0.3320; neighbours 1 Nb at 2.47 Å
Cl ×4 at 0.3594 0.4480 0.4737; neighbours 1 Nb at 2.32 Å
Cl ×4 at 0.1214 0.5492 0.4886; neighbours 1 Nb at 2.29 Å
Cl ×4 at 0.9658 0.5478 0.1786; neighbours 1 Nb at 2.33 Å
Volume 280.5 Å³ per formula unit, formation energy -0.952 eV/atom

NaH
Space group Fm-3m (No. 225), 8 atoms in the conventional cell
Cell: a = 4.791 Å
Na ×4 at 0.0000 0.0000 0.5000; neighbours 6 H at 2.40 Å
H ×4 at 0.0000 0.5000 0.5000; neighbours 6 Na at 2.40 Å
Volume 27.5 Å³ per formula unit, formation energy -0.277 eV/atom
Same arrangement of atoms: SrO, CdTe, YS, RbS

MgCu4O8
Space group P-1 (No. 2), 13 atoms in the conventional cell
Cell: a = 5.670 Å, b = 5.697 Å, c = 5.705 Å, α = 61.30 °, β = 62.29 °, γ = 62.32 °
Mg ×1 at 0.0000 0.0000 0.0000; neighbours 6 O at 2.08–2.13 Å
Cu ×1 at 0.5000 0.5000 0.5000; neighbours 6 O at 2.00–2.01 Å
Cu ×1 at 0.5000 0.5000 0.0000; neighbours 6 O at 1.88–2.02 Å
Cu ×1 at 0.5000 0.0000 0.5000; neighbours 6 O at 1.95–1.98 Å
Cu ×1 at 0.0000 0.5000 0.5000; neighbours 6 O at 1.86–2.09 Å
O ×2 at 0.2857 0.7344 0.7532; neighbours 3 Cu at 1.88–2.01 Å, 1 Mg at 2.13 Å
O ×2 at 0.7224 0.7401 0.7634; neighbours 3 Cu at 1.88–2.09 Å
O ×2 at 0.2475 0.2603 0.7089; neighbours 3 Cu at 1.86–2.00 Å, 1 Mg at 2.08 Å
O ×2 at 0.2403 0.7177 0.2686; neighbours 3 Cu at 1.86–2.02 Å, 1 Mg at 2.08 Å
Volume 136.0 Å³ per formula unit, formation energy -0.625 eV/atom